Crystal structures (computed, ±0.03 eV/atom)

LaMoO5
Space group P2_1/c (No. 14), 28 atoms in the conventional cell
Cell: a = 5.406 Å, b = 12.974 Å, c = 7.123 Å, β = 116.95 °
La ×4; neighbours 8 O at 2.38–2.54 Å
Mo ×4; neighbours 5 O at 1.73–2.64 Å
O ×4; neighbours 1 O at 1.52 Å, 2 La at 2.38–2.41 Å, 1 Mo at 2.64 Å
O ×4; neighbours 1 Mo at 1.80 Å, 2 La at 2.47–2.54 Å
O ×4; neighbours 1 Mo at 1.83 Å, 2 La at 2.51 Å
O ×4; neighbours 1 Mo at 1.74 Å, 1 La at 2.47 Å
O ×4; neighbours 1 Mo at 1.73 Å, 1 La at 2.54 Å
Volume 111.3 Å³ per formula unit, formation energy -2.568 eV/atom

---

La2Mo3O12
Space group C2/c (No. 15), 204 atoms in the conventional cell
Cell: a = 16.981 Å, b = 11.890 Å, c = 16.048 Å, β = 108.48 °
La ×8; neighbours 8 O at 2.45–2.58 Å
La ×8; neighbours 8 O at 2.45–2.55 Å
La ×8; neighbours 8 O at 2.44–2.57 Å
Mo ×8; neighbours 4 O at 1.75–1.82 Å
Mo ×8; neighbours 4 O at 1.74–1.80 Å
Mo ×8; neighbours 4 O at 1.76–1.83 Å
Mo ×8; neighbours 4 O at 1.75–1.82 Å
Mo ×4; neighbours 4 O at 1.73–1.82 Å
O ×8; neighbours 1 Mo at 1.76 Å, 1 La at 2.50 Å
O ×8; neighbours 1 Mo at 1.80 Å, 2 La at 2.57 Å
O ×8; neighbours 1 Mo at 1.75 Å, 1 La at 2.51 Å
O ×8; neighbours 1 Mo at 1.75 Å, 1 La at 2.45 Å
O ×8; neighbours 1 Mo at 1.80 Å, 2 La at 2.54 Å
O ×8; neighbours 1 Mo at 1.76 Å, 1 La at 2.44 Å
O ×8; neighbours 1 Mo at 1.82 Å, 2 La at 2.53–2.56 Å
O ×8; neighbours 1 Mo at 1.75 Å, 1 La at 2.52 Å
O ×8; neighbours 1 Mo at 1.82 Å, 2 La at 2.49–2.52 Å
O ×8; neighbours 1 Mo at 1.75 Å, 1 La at 2.45 Å
O ×8; neighbours 1 Mo at 1.76 Å, 1 La at 2.51 Å
O ×8; neighbours 1 Mo at 1.76 Å, 1 La at 2.45 Å
O ×8; neighbours 1 Mo at 1.82 Å, 2 La at 2.48–2.53 Å
O ×8; neighbours 1 Mo at 1.74 Å, 1 La at 2.48 Å
O ×8; neighbours 1 Mo at 1.76 Å, 1 La at 2.49 Å
O ×8; neighbours 1 Mo at 1.74 Å, 1 La at 2.45 Å
O ×8; neighbours 1 Mo at 1.73 Å, 1 La at 2.54 Å
O ×8; neighbours 1 Mo at 1.83 Å, 2 La at 2.52 Å
Volume 256.1 Å³ per formula unit, formation energy -2.650 eV/atom

---

LaMo2O5
Space group P1 (No. 1), 96 atoms in the conventional cell
Cell: a = 8.358 Å, b = 8.397 Å, c = 19.115 Å, α = 89.96 °, β = 89.54 °, γ = 60.19 °
La: neighbours 10 to 12 O at 2.26–3.38 Å
Mo: neighbours 5 to 6 O at 1.94–2.12 Å, 2 to 4 Mo at 2.48–2.89 Å
O: neighbours 0 to 3 Mo at 1.94–2.12 Å, 1 to 4 La at 2.26–3.38 Å
Volume 97.0 Å³ per formula unit, formation energy -2.561 eV/atom

---

La5Mo6O21
Space group P2_12_12_1 (No. 19), 128 atoms in the conventional cell
Cell: a = 5.689 Å, b = 11.202 Å, c = 25.107 Å
La ×4; neighbours 11 O at 2.40–3.14 Å
La ×4; neighbours 10 O at 2.51–2.99 Å
La ×4; neighbours 10 O at 2.35–3.38 Å
La ×4; neighbours 12 O at 2.41–3.39 Å
La ×4; neighbours 9 O at 2.43–3.14 Å
Mo ×4; neighbours 6 O at 1.96–2.09 Å, 2 Mo at 2.54 Å
Mo ×4; neighbours 6 O at 1.92–2.07 Å, 2 Mo at 2.54 Å
Mo ×4; neighbours 6 O at 1.80–2.10 Å
Mo ×4; neighbours 6 O at 1.85–2.22 Å
Mo ×4; neighbours 6 O at 1.79–2.09 Å
Mo ×4; neighbours 6 O at 1.98–2.11 Å, 2 Mo at 2.54 Å
O ×4; neighbours 1 Mo at 1.85 Å, 3 La at 2.48–2.66 Å
O ×4; neighbours 2 Mo at 1.96–1.98 Å, 2 La at 2.78–2.85 Å
O ×4; neighbours 1 Mo at 1.91 Å, 3 La at 2.35–2.68 Å
O ×4; neighbours 2 Mo at 2.01–2.04 Å, 2 La at 2.66–2.72 Å
O ×4; neighbours 1 Mo at 1.80 Å, 2 La at 2.48 Å
O ×4; neighbours 1 Mo at 1.79 Å, 4 La at 2.50–3.23 Å
O ×4; neighbours 2 Mo at 2.01 Å, 2 La at 2.60–2.63 Å
O ×4; neighbours 3 Mo at 2.05–2.08 Å, 1 La at 2.59 Å
O ×4; neighbours 2 Mo at 1.96–2.06 Å, 2 La at 2.59–2.74 Å
O ×4; neighbours 2 Mo at 1.91–2.22 Å, 4 La at 2.60–3.14 Å
O ×4; neighbours 2 Mo at 1.98–2.01 Å, 1 La at 2.58 Å
O ×4; neighbours 2 Mo at 2.02–2.04 Å, 2 La at 2.51–2.58 Å
O ×4; neighbours 2 Mo at 1.89–2.07 Å, 3 La at 2.74–2.99 Å
O ×4; neighbours 1 Mo at 2.04 Å, 3 La at 2.40–2.47 Å
O ×4; neighbours 3 Mo at 1.89–2.11 Å
O ×4; neighbours 2 Mo at 1.95–2.10 Å, 3 La at 2.58–3.38 Å
O ×4; neighbours 1 Mo at 1.92 Å, 3 La at 2.43–2.64 Å
O ×4; neighbours 2 Mo at 1.96 Å, 2 La at 2.60–2.68 Å
O ×4; neighbours 2 Mo at 2.02–2.09 Å, 4 La at 2.45–3.39 Å
O ×4; neighbours 1 Mo at 1.96 Å, 3 La at 2.41–2.62 Å
O ×4; neighbours 1 Mo at 1.94 Å, 3 La at 2.45–2.61 Å
Volume 400.0 Å³ per formula unit, formation energy -2.789 eV/atom

---

LaMo8O14
Space group P1 (No. 1), 46 atoms in the conventional cell
Cell: a = 7.449 Å, b = 7.500 Å, c = 9.257 Å, α = 90.60 °, β = 90.12 °, γ = 96.37 °
La ×1; neighbours 12 O at 2.46–3.16 Å
La ×1; neighbours 12 O at 2.48–3.05 Å
Mo ×1; neighbours 5 O at 2.04–2.12 Å, 5 Mo at 2.61–2.76 Å
Mo ×1; neighbours 5 O at 2.02–2.10 Å, 5 Mo at 2.61–2.77 Å
Mo ×1; neighbours 5 O at 2.03–2.11 Å, 6 Mo at 2.61–2.79 Å
Mo ×1; neighbours 5 O at 1.93–2.17 Å, 4 Mo at 2.66–2.73 Å
Mo ×1; neighbours 6 O at 2.03–2.09 Å, 3 Mo at 2.61–2.67 Å
Mo ×1; neighbours 5 O at 2.02–2.11 Å, 5 Mo at 2.59–2.81 Å
Mo ×1; neighbours 5 O at 1.89–2.15 Å, 4 Mo at 2.66–2.74 Å
Mo ×1; neighbours 5 O at 2.00–2.20 Å, 5 Mo at 2.72–2.85 Å
Mo ×1; neighbours 6 O at 1.89–2.07 Å, 3 Mo at 2.59–2.88 Å
Mo ×1; neighbours 5 O at 2.05–2.11 Å, 5 Mo at 2.59–2.85 Å
Mo ×1; neighbours 5 O at 1.87–2.21 Å, 5 Mo at 2.57–2.88 Å
Mo ×1; neighbours 5 O at 1.90–2.17 Å, 4 Mo at 2.72–2.76 Å
Mo ×1; neighbours 5 O at 2.04–2.09 Å, 5 Mo at 2.64–2.76 Å
Mo ×1; neighbours 6 O at 2.01–2.11 Å, 4 Mo at 2.57–2.78 Å
Mo ×1; neighbours 6 O at 2.00–2.19 Å, 4 Mo at 2.54–2.78 Å
Mo ×1; neighbours 5 O at 1.94–2.09 Å, 5 Mo at 2.54–2.79 Å
O ×1; neighbours 2 Mo at 1.90–2.02 Å, 1 La at 2.49 Å
O ×1; neighbours 4 Mo at 2.07–2.19 Å
O ×1; neighbours 3 Mo at 1.99–2.05 Å, 1 La at 3.16 Å
O ×1; neighbours 3 Mo at 2.00–2.09 Å, 1 La at 2.48 Å
O ×1; neighbours 3 Mo at 2.04 Å, 1 La at 2.59 Å
O ×1; neighbours 3 Mo at 2.06–2.11 Å, 1 La at 2.65 Å
O ×1; neighbours 2 Mo at 1.93 Å, 1 La at 2.46 Å
O ×1; neighbours 3 Mo at 2.05 Å, 1 La at 2.59 Å
O ×1; neighbours 2 Mo at 1.89–2.02 Å, 1 La at 2.49 Å
O ×1; neighbours 3 Mo at 2.02–2.11 Å, 1 La at 2.77 Å
O ×1; neighbours 3 Mo at 1.89–2.15 Å
O ×1; neighbours 3 Mo at 2.05–2.07 Å, 1 La at 2.56 Å
O ×1; neighbours 3 Mo at 2.03–2.07 Å, 1 La at 2.58 Å
O ×1; neighbours 3 Mo at 1.99–2.07 Å, 1 La at 2.95 Å
O ×1; neighbours 3 Mo at 2.02–2.07 Å, 1 La at 2.55 Å
O ×1; neighbours 3 Mo at 2.04–2.06 Å, 1 La at 3.02 Å
O ×1; neighbours 3 Mo at 2.04–2.05 Å, 1 La at 3.02 Å
O ×1; neighbours 3 Mo at 2.00–2.09 Å
O ×1; neighbours 3 Mo at 2.02–2.17 Å, 1 La at 2.65 Å
O ×1; neighbours 4 Mo at 2.08–2.13 Å, 1 La at 2.96 Å
O ×1; neighbours 3 Mo at 2.00–2.08 Å, 1 La at 2.71 Å
O ×1; neighbours 4 Mo at 2.01–2.21 Å, 1 La at 2.91 Å
O ×1; neighbours 3 Mo at 2.07–2.10 Å, 1 La at 2.79 Å
O ×1; neighbours 3 Mo at 1.99–2.09 Å, 1 La at 3.05 Å
O ×1; neighbours 3 Mo at 1.99–2.07 Å, 1 La at 2.95 Å
O ×1; neighbours 3 Mo at 2.02–2.07 Å, 1 La at 2.47 Å
O ×1; neighbours 2 Mo at 1.87–1.94 Å
O ×1; neighbours 4 Mo at 2.07–2.11 Å, 1 La at 3.05 Å
Volume 257.0 Å³ per formula unit, formation energy -2.102 eV/atom

---

La16Mo21O56
Space group P2_1/c (No. 14), 186 atoms in the conventional cell
Cell: a = 13.490 Å, b = 13.386 Å, c = 13.428 Å, β = 99.71 °
La ×4; neighbours 10 O at 2.32–3.16 Å
La ×4; neighbours 10 O at 2.35–3.29 Å
La ×4; neighbours 11 O at 2.40–3.26 Å
La ×4; neighbours 10 O at 2.38–3.39 Å
La ×4; neighbours 10 O at 2.31–3.24 Å
La ×4; neighbours 8 O at 2.27–2.82 Å
La ×4; neighbours 9 O at 2.34–3.27 Å
La ×4; neighbours 10 O at 2.32–3.34 Å
Mo ×4; neighbours 5 O at 1.93–2.20 Å, 4 Mo at 2.62–2.79 Å
Mo ×4; neighbours 5 O at 1.96–2.23 Å, 4 Mo at 2.62–2.73 Å
Mo ×4; neighbours 5 O at 2.03–2.10 Å, 5 Mo at 2.66–2.79 Å
Mo ×4; neighbours 5 O at 1.97–2.12 Å, 5 Mo at 2.66–2.75 Å
Mo ×4; neighbours 4 O at 2.04–2.06 Å, 7 Mo at 2.71–2.80 Å
Mo ×4; neighbours 5 O at 1.95–2.16 Å, 4 Mo at 2.60–2.78 Å
Mo ×4; neighbours 5 O at 1.98–2.17 Å, 4 Mo at 2.60–2.72 Å
Mo ×4; neighbours 5 O at 2.03–2.09 Å, 5 Mo at 2.62–2.78 Å
Mo ×4; neighbours 5 O at 1.97–2.11 Å, 5 Mo at 2.62–2.72 Å
Mo ×4; neighbours 4 O at 2.01–2.07 Å, 7 Mo at 2.70–2.82 Å
Mo ×2; neighbours 6 O at 1.92–2.01 Å
O ×4; neighbours 2 Mo at 1.93–2.07 Å, 3 La at 2.96–3.15 Å
O ×4; neighbours 2 Mo at 2.04–2.06 Å, 2 La at 2.41–2.50 Å
O ×4; neighbours 2 Mo at 2.00–2.06 Å, 2 La at 2.47–2.49 Å
O ×4; neighbours 2 Mo at 2.00 Å, 4 La at 2.77–3.34 Å
O ×4; neighbours 2 Mo at 2.01–2.20 Å, 3 La at 2.43–3.32 Å
O ×4; neighbours 2 Mo at 2.01–2.09 Å, 3 La at 2.46–3.29 Å
O ×4; neighbours 2 Mo at 1.96–2.08 Å, 3 La at 2.55–3.27 Å
O ×4; neighbours 2 Mo at 1.98–2.04 Å, 2 La at 2.33–2.71 Å
O ×4; neighbours 2 Mo at 1.92–2.23 Å, 3 La at 2.52–2.96 Å
O ×4; neighbours 3 Mo at 2.05–2.12 Å, 3 La at 2.67–3.39 Å
O ×4; neighbours 3 Mo at 2.04–2.09 Å, 1 La at 2.43 Å
O ×4; neighbours 1 Mo at 2.03 Å, 3 La at 2.34–2.52 Å
O ×4; neighbours 1 Mo at 1.97 Å, 3 La at 2.35–2.65 Å
O ×4; neighbours 2 Mo at 1.95–2.07 Å, 3 La at 2.70–3.27 Å
O ×4; neighbours 2 Mo at 2.01–2.04 Å, 2 La at 2.47–2.54 Å
O ×4; neighbours 2 Mo at 2.01 Å, 2 La at 2.41–2.45 Å
O ×4; neighbours 2 Mo at 1.98–2.00 Å, 3 La at 2.90–3.19 Å
O ×4; neighbours 1 Mo at 2.16 Å, 4 La at 2.38–2.92 Å
O ×4; neighbours 2 Mo at 1.99–2.06 Å, 3 La at 2.51–3.16 Å
O ×4; neighbours 2 Mo at 1.98–2.08 Å, 2 La at 2.41–2.76 Å
O ×4; neighbours 2 Mo at 2.00–2.07 Å, 2 La at 2.37–2.53 Å
O ×4; neighbours 2 Mo at 2.01–2.17 Å, 3 La at 2.44–3.20 Å
O ×4; neighbours 3 Mo at 2.06–2.10 Å, 3 La at 2.65–3.26 Å
O ×4; neighbours 3 Mo at 2.07–2.11 Å, 2 La at 2.57–2.80 Å
O ×4; neighbours 1 Mo at 2.03 Å, 3 La at 2.27–2.72 Å
O ×4; neighbours 1 Mo at 1.97 Å, 3 La at 2.38–2.40 Å
O ×4; neighbours 4 La at 2.31–2.72 Å
O ×4; neighbours 4 La at 2.32–2.56 Å
Volume 1195.1 Å³ per formula unit, formation energy -2.770 eV/atom

---

La3Mo2O10
Space group P1 (No. 1), 15 atoms in the conventional cell
Cell: a = 5.575 Å, b = 6.216 Å, c = 7.161 Å, α = 79.97 °, β = 68.02 °, γ = 66.13 °
La ×1; neighbours 8 O at 2.25–2.90 Å
La ×1; neighbours 8 O at 2.37–2.94 Å
La ×1; neighbours 8 O at 2.38–2.83 Å
Mo ×1; neighbours 5 O at 1.75–2.03 Å
Mo ×1; neighbours 6 O at 1.76–2.17 Å
O ×1; neighbours 1 Mo at 1.89 Å, 2 La at 2.25–2.38 Å
O ×1; neighbours 1 Mo at 1.75 Å, 2 La at 2.51–2.90 Å
O ×1; neighbours 1 Mo at 2.05 Å, 3 La at 2.40–2.49 Å
O ×1; neighbours 2 Mo at 1.93–2.17 Å, 2 La at 2.56 Å
O ×1; neighbours 1 Mo at 2.03 Å, 3 La at 2.49–2.51 Å
O ×1; neighbours 1 Mo at 1.76 Å, 2 La at 2.52–2.76 Å
O ×1; neighbours 1 Mo at 1.94 Å, 2 La at 2.48–2.53 Å
O ×1; neighbours 1 Mo at 1.97 Å, 3 La at 2.41–2.94 Å
O ×1; neighbours 1 Mo at 2.00 Å, 3 La at 2.31–2.83 Å
O ×1; neighbours 1 Mo at 1.83 Å, 2 La at 2.48 Å
Volume 210.4 Å³ per formula unit, formation energy -2.893 eV/atom

---

LaMo8O14
Space group Pna2_1 (No. 33), 184 atoms in the conventional cell
Cell: a = 19.944 Å, b = 11.127 Å, c = 9.162 Å
La ×4; neighbours 12 O at 2.53–2.95 Å
La ×4; neighbours 12 O at 2.48–3.11 Å
Mo ×4; neighbours 6 O at 2.03–2.10 Å, 3 Mo at 2.57–2.60 Å
Mo ×4; neighbours 6 O at 2.02–2.07 Å, 3 Mo at 2.55–2.86 Å
Mo ×4; neighbours 5 O at 2.05–2.08 Å, 5 Mo at 2.58–2.78 Å
Mo ×4; neighbours 5 O at 2.05–2.08 Å, 5 Mo at 2.60–2.77 Å
Mo ×4; neighbours 5 O at 2.03–2.09 Å, 5 Mo at 2.57–2.78 Å
Mo ×4; neighbours 5 O at 2.04–2.09 Å, 5 Mo at 2.55–2.80 Å
Mo ×4; neighbours 5 O at 2.03–2.13 Å, 5 Mo at 2.60–2.76 Å
Mo ×4; neighbours 5 O at 1.94–2.15 Å, 5 Mo at 2.64–2.86 Å
Mo ×4; neighbours 5 O at 1.94–2.08 Å, 4 Mo at 2.66–2.73 Å
Mo ×4; neighbours 5 O at 1.93–2.07 Å, 4 Mo at 2.66–2.74 Å
Mo ×4; neighbours 5 O at 2.03–2.09 Å, 5 Mo at 2.60–2.78 Å
Mo ×4; neighbours 5 O at 2.02–2.12 Å, 5 Mo at 2.59–2.81 Å
Mo ×4; neighbours 5 O at 2.01–2.17 Å, 6 Mo at 2.69–2.84 Å
Mo ×4; neighbours 5 O at 2.00–2.17 Å, 6 Mo at 2.68–2.84 Å
Mo ×4; neighbours 6 O at 1.95–2.09 Å, 3 Mo at 2.59–2.79 Å
Mo ×4; neighbours 6 O at 1.94–2.08 Å, 3 Mo at 2.60–2.79 Å
O ×4; neighbours 3 Mo at 2.01–2.07 Å
O ×4; neighbours 3 Mo at 2.00–2.08 Å
O ×4; neighbours 3 Mo at 1.99–2.10 Å, 1 La at 2.88 Å
O ×4; neighbours 3 Mo at 2.02–2.06 Å, 1 La at 2.95 Å
O ×4; neighbours 3 Mo at 2.03–2.08 Å, 1 La at 2.75 Å
O ×4; neighbours 3 Mo at 1.97–2.10 Å, 1 La at 2.77 Å
O ×4; neighbours 3 Mo at 1.94–2.09 Å
O ×4; neighbours 3 Mo at 1.95–2.08 Å
O ×4; neighbours 3 Mo at 2.03–2.07 Å, 1 La at 2.62 Å
O ×4; neighbours 3 Mo at 2.03–2.07 Å, 1 La at 2.66 Å
O ×4; neighbours 3 Mo at 2.04–2.06 Å, 1 La at 2.48 Å
O ×4; neighbours 3 Mo at 2.04–2.06 Å, 1 La at 2.60 Å
O ×4; neighbours 3 Mo at 2.02–2.04 Å, 1 La at 2.69 Å
O ×4; neighbours 3 Mo at 2.03–2.05 Å, 1 La at 2.53 Å
O ×4; neighbours 3 Mo at 1.94–2.09 Å, 1 La at 3.11 Å
O ×4; neighbours 3 Mo at 2.01–2.07 Å, 1 La at 3.03 Å
O ×4; neighbours 3 Mo at 2.06–2.12 Å, 1 La at 2.67 Å
O ×4; neighbours 3 Mo at 2.05–2.09 Å, 1 La at 2.69 Å
O ×4; neighbours 3 Mo at 2.03–2.13 Å, 1 La at 2.70 Å
O ×4; neighbours 3 Mo at 2.02–2.15 Å, 1 La at 2.71 Å
O ×4; neighbours 2 Mo at 1.93–1.94 Å, 1 La at 2.50 Å
O ×4; neighbours 3 Mo at 2.00–2.08 Å, 1 La at 2.92 Å
O ×4; neighbours 3 Mo at 1.99–2.09 Å, 1 La at 2.93 Å
O ×4; neighbours 3 Mo at 2.02–2.06 Å, 1 La at 2.68 Å
O ×4; neighbours 3 Mo at 2.03–2.06 Å, 1 La at 2.64 Å
O ×4; neighbours 3 Mo at 2.04–2.07 Å, 1 La at 2.51 Å
O ×4; neighbours 3 Mo at 2.03–2.06 Å, 1 La at 2.48 Å
O ×4; neighbours 4 Mo at 2.03–2.17 Å, 1 La at 2.87 Å
Volume 254.2 Å³ per formula unit, formation energy -2.147 eV/atom


Crystal structures (±3 kJ/mol per atom)

La2Mo2O7
Space group Pnnm (No. 58), 22 atoms in the conventional cell
Cell: a = 5.990 Å, b = 12.206 Å, c = 3.878 Å
La ×4; neighbours 10 O at 2.32–3.04 Å
Mo ×4; neighbours 6 O at 1.94–2.08 Å, 1 Mo at 2.48 Å
O ×4; neighbours 2 Mo at 1.94 Å, 2 La at 2.68–2.77 Å
O ×4; neighbours 2 Mo at 2.02–2.06 Å, 3 La at 2.62–3.04 Å
O ×2; neighbours 2 Mo at 1.99 Å, 4 La at 2.78 Å
O ×4; neighbours 1 Mo at 2.08 Å, 3 La at 2.32–2.50 Å
Volume 141.8 Å³ per formula unit, formation energy -3047 kJ/mol

La2MoO6
Space group I-42m (No. 121), 18 atoms in the conventional cell
Cell: a = 4.272 Å, c = 16.152 Å
La ×4; neighbours 6 O at 2.42–2.45 Å
Mo ×2; neighbours 4 O at 1.76 Å
O ×8; neighbours 1 Mo at 1.76 Å, 1 La at 2.45 Å
O ×4; neighbours 4 La at 2.42 Å
Volume 147.4 Å³ per formula unit, formation energy -2645 kJ/mol